Crystal structure (computed, from a machine-learned potential, ±0.03 eV/atom)

### Nd3Ho2Ga3O12
Space group Ia-3d (No. 230), 160 atoms in the conventional cell
Cell: a = 12.910 Å
Nd ×24; neighbours 8 O at 2.45–2.53 Å
Ho ×16; neighbours 6 O at 2.23 Å
Ga ×24; neighbours 4 O at 1.86 Å
O ×96; neighbours 1 Ga at 1.86 Å, 1 Ho at 2.23 Å, 2 Nd at 2.45–2.53 Å
Volume 268.9 Å³ per formula unit, formation energy -3.306 eV/atom